Crystal structures (computed, ±0.7 kcal/mol per atom)

### Cs2SO4
Space group Pnma (No. 62), 28 atoms in the conventional cell
Cell: a = 8.156 Å, b = 6.186 Å, c = 10.829 Å
Cs ×4 at 0.8257 0.7500 0.5915; neighbours 11 O at 3.14–3.59 Å
Cs ×4 at 0.4873 0.2500 0.6991; neighbours 9 O at 3.02–3.34 Å
S ×4 at 0.2593 0.7500 0.5828; neighbours 4 O at 1.47 Å
O ×4 at 0.4400 0.7500 0.5882; neighbours 1 S at 1.47 Å, 5 Cs at 3.15–3.59 Å
O ×4 at 0.2027 0.7500 0.4527; neighbours 1 S at 1.48 Å, 5 Cs at 3.02–3.42 Å
O ×8 at 0.1948 0.9453 0.6453; neighbours 1 S at 1.48 Å, 5 Cs at 3.04–3.30 Å
Volume 136.6 Å³ per formula unit, formation energy -348 kcal/mol

---

### CsSO3
Space group P6_3mc (No. 186), 20 atoms in the conventional cell
Cell: a = 6.267 Å, c = 11.378 Å
Cs ×2 at 0.6667 0.3333 0.2387; neighbours 12 O at 3.17–3.69 Å
Cs ×2 at 0.0000 0.0000 0.9970; neighbours 9 O at 3.11–3.23 Å
S ×2 at 0.3333 0.6667 0.2197; neighbours 3 O at 1.45 Å, 1 S at 2.12 Å
S ×2 at 0.3333 0.6667 0.4059; neighbours 3 O at 1.45 Å, 1 S at 2.12 Å
O ×6 at 0.4066 0.2033 0.6897; neighbours 1 S at 1.45 Å, 3 Cs at 3.11–3.21 Å
O ×6 at 0.0743 0.5371 0.4388; neighbours 1 S at 1.45 Å, 4 Cs at 3.17–3.69 Å
Volume 96.8 Å³ per formula unit, formation energy -216 kcal/mol

---

### CsSO4
Space group P2_1/m (No. 11), 12 atoms in the conventional cell
Cell: a = 4.879 Å, b = 6.308 Å, c = 7.708 Å, β = 106.21 °
Cs ×2 at 0.3901 0.2500 0.7343; neighbours 11 O at 3.09–3.61 Å
S ×2 at 0.0521 0.2500 0.2336; neighbours 4 O at 1.44–1.51 Å
O ×2 at 0.9053 0.7500 0.9524; neighbours 1 S at 1.51 Å, 2 Cs at 3.14–3.61 Å
O ×2 at 0.7327 0.2500 0.1613; neighbours 1 S at 1.50 Å, 3 Cs at 3.25–3.35 Å
O ×4 at 0.1574 0.0588 0.3329; neighbours 1 S at 1.44 Å, 3 Cs at 3.09–3.23 Å
Volume 113.9 Å³ per formula unit, formation energy -218 kcal/mol

---

### CsSO4
Space group P2_1/c (No. 14), 24 atoms in the conventional cell
Cell: a = 7.894 Å, b = 5.779 Å, c = 10.891 Å, β = 113.84 °
Cs ×4 at 0.7502 0.2299 0.8318; neighbours 12 O at 3.12–3.82 Å
S ×4 at 0.2676 0.2830 0.4044; neighbours 4 O at 1.44–1.50 Å
O ×4 at 0.1489 0.4810 0.3886; neighbours 1 S at 1.44 Å, 3 Cs at 3.17–3.28 Å
O ×4 at 0.4165 0.2662 0.5441; neighbours 1 S at 1.50 Å, 3 Cs at 3.18–3.82 Å
O ×4 at 0.3405 0.2678 0.3026; neighbours 1 S at 1.44 Å, 3 Cs at 3.12–3.20 Å
O ×4 at 0.1772 0.0612 0.4180; neighbours 1 S at 1.50 Å, 3 Cs at 3.19–3.44 Å
Volume 113.6 Å³ per formula unit, formation energy -218 kcal/mol

---

### Cs2S5O12
Space group P1 (No. 1), 76 atoms in the conventional cell
Cell: a = 10.801 Å, b = 11.279 Å, c = 11.435 Å, α = 90.31 °, β = 91.31 °, γ = 90.20 °
Cs: neighbours 9 to 14 O at 2.89–4.05 Å, 0 to 2 S at 3.44–4.28 Å
S: neighbours 0 to 4 O at 1.42–1.90 Å, 0 to 1 S at 2.11 Å, 0 to 3 Cs at 3.44–4.28 Å
O: neighbours 1 to 2 S at 1.42–1.90 Å, 1 to 3 Cs at 2.89–4.05 Å
Volume 348.2 Å³ per formula unit, formation energy -593 kcal/mol

---

### CsS2O4
Space group P2_1/c (No. 14), 56 atoms in the conventional cell
Cell: a = 9.627 Å, b = 15.205 Å, c = 7.501 Å, β = 97.55 °
Cs ×4 at 0.5887 0.6007 0.3408; neighbours 9 O at 3.06–3.77 Å, 2 S at 3.63–3.76 Å
Cs ×4 at 0.9127 0.4021 0.7827; neighbours 11 O at 3.02–3.57 Å, 2 S at 4.18–4.54 Å
S ×4 at 0.6833 0.1746 0.7664; neighbours 2 O at 1.44 Å
S ×4 at 0.6846 0.6056 0.8769; neighbours 3 O at 1.45 Å, 1 S at 2.11 Å
S ×4 at 0.7877 0.7055 0.7505; neighbours 2 S at 2.11 Å, 4 Cs at 3.63–4.54 Å
S ×4 at 0.9551 0.6358 0.6592; neighbours 3 O at 1.44 Å, 1 S at 2.12 Å
O ×4 at 0.6637 0.1115 0.9038; neighbours 1 S at 1.44 Å, 3 Cs at 3.29–3.48 Å
O ×4 at 0.6558 0.2648 0.8070; neighbours 1 S at 1.44 Å, 2 Cs at 3.20–3.26 Å
O ×4 at 0.7772 0.5749 0.0317; neighbours 1 S at 1.45 Å, 3 Cs at 3.14–3.57 Å
O ×4 at 0.5655 0.6557 0.9236; neighbours 1 S at 1.46 Å, 2 Cs at 3.22–3.77 Å
O ×4 at 0.6471 0.5377 0.7431; neighbours 1 S at 1.45 Å, 3 Cs at 3.10–3.27 Å
O ×4 at 0.0257 0.5892 0.8128; neighbours 1 S at 1.44 Å, 2 Cs at 3.02–3.04 Å
O ×4 at 0.8915 0.9211 0.0167; neighbours 1 S at 1.45 Å, 3 Cs at 3.06–3.34 Å
O ×4 at 0.0371 0.7929 0.0974; neighbours 1 S at 1.45 Å, 2 Cs at 3.12–3.39 Å
Volume 136.1 Å³ per formula unit, formation energy -256 kcal/mol

* * *

Polymorphs of CsSO4 (±4 kJ/mol)

a) P2_1/m, 113.9 Å³ per formula unit, relative energy 68.9 kJ/mol
   Cs: 11 O at 3.09–3.61 Å
   S: 4 O at 1.44–1.51 Å
   O: 1 S at 1.51 Å, 2 Cs at 3.14–3.61 Å
   O: 1 S at 1.50 Å, 3 Cs at 3.25–3.35 Å
   O: 1 S at 1.44 Å, 3 Cs at 3.09–3.23 Å

b) P2_1/c, 113.6 Å³ per formula unit, relative energy 69.6 kJ/mol
   Cs: 12 O at 3.12–3.82 Å
   S: 4 O at 1.44–1.50 Å
   O: 1 S at 1.44 Å, 3 Cs at 3.17–3.28 Å
   O: 1 S at 1.50 Å, 3 Cs at 3.18–3.82 Å
   O: 1 S at 1.44 Å, 3 Cs at 3.12–3.20 Å
   O: 1 S at 1.50 Å, 3 Cs at 3.19–3.44 Å

c) P2_1/c, 105.2 Å³ per formula unit, relative energy 0.0 kJ/mol
   Cs: 12 O at 3.04–3.71 Å
   S: 4 O at 1.43–1.66 Å
   O: 1 O at 1.48 Å, 1 S at 1.66 Å, 3 Cs at 3.39–3.71 Å
   O: 1 S at 1.44 Å, 4 Cs at 3.21–3.65 Å
   O: 1 S at 1.43 Å, 2 Cs at 3.04–3.20 Å
   O: 1 S at 1.44 Å, 3 Cs at 3.05–3.11 Å

* * *

Polymorphs of CsS (±0.3 kcal/mol)

1) Immm, 82.0 Å³ per formula unit, energy above the lowest 0.0 kcal/mol
   Cs: 6 S at 3.45–3.48 Å
   S: 1 S at 2.12 Å, 6 Cs at 3.45–3.48 Å

2) Pm-3m, 69.4 Å³ per formula unit, energy above the lowest 27.7 kcal/mol
   Cs: 8 S at 3.56 Å
   S: 8 Cs at 3.56 Å

* * *

Reaction energies between solids at 0 K

3 Cs2S + La2Te3 → 3 Cs2Te + La2S3   -72 ± 10 kcal/mol
3 CaBr2 + Lu2Te3 → 3 CaTe + 2 LuBr3   34 ± 10 kcal/mol
3 Cs2Se + 2 ScCl3 → 6 CsCl + Sc2Se3   -141 ± 12 kcal/mol
3 MgI2 + Ga2Te3 → 3 MgTe + 2 GaI3   54 ± 10 kcal/mol

* * *

Lowest-energy products of mixtures of solids, 0 K

Cs2S + CeS2 → CsS + CsCeS2   -19 ± 3 kcal/mol
Yb2Se3 + Be → BeSe + 2 YbSe   -23 ± 5 kcal/mol
SrF2 + Pu: no products of lower energy found
SnI4 + ZrI4: no products of lower energy found
BeF2 + HF: no products of lower energy found
CaBr2 + Hg: no products of lower energy found

* * *

Cs2S + Pd: no products of lower energy found
BCl3 + TiCl4: no products of lower energy found
In2Se3 + 6 K = 2 In + 3 K2Se   -794 ± 40 kJ/mol
RbI + BI3: no products of lower energy found
HoCl3 + HgCl2: no products of lower energy found
WF6 + 6 Rb = W + 6 RbF   -1551 ± 20 kJ/mol

* * *

3 Cs2S + 2 Tm = 5 Cs + TmS + CsTmS2   -1.85 ± 0.4 eV
In2Se3 + 3 Sm2Se3 = 2 Sm3InSe6   -0.13 ± 0.6 eV

* * *

Reaction energies between solids at 0 K

Cs2S + ZnSe -> Cs2Se + ZnS
Formation energies (kcal/mol): Cs2S -86.3; ZnSe -42.6; Cs2Se -89.4; ZnS -48.3.
ΔE = 1×(-89.4) + 1×(-48.3) − 1×(-86.3) − 1×(-42.6) ≈ -9 ± 3 kcal/mol

2 LiI + K2Te -> Li2Te + 2 KI
Formation energies (kcal/mol): LiI -65.0; K2Te -82.0; Li2Te -83.1; KI -78.6.
ΔE = 1×(-83.1) + 2×(-78.6) − 2×(-65.0) − 1×(-82.0) ≈ -28 ± 5 kcal/mol

3 MgCl2 + 2 GdBr3 -> 3 MgBr2 + 2 GdCl3
Formation energies (kcal/mol): MgCl2 -153.8; GdBr3 -193.8; MgBr2 -122.4; GdCl3 -242.8.
ΔE = 3×(-122.4) + 2×(-242.8) − 3×(-153.8) − 2×(-193.8) ≈ -4 ± 3 kcal/mol

Li2Te + K2S -> Li2S + K2Te
Formation energies (kcal/mol): Li2Te -83; K2S -87; Li2S -107; K2Te -82.
ΔE = 1×(-107) + 1×(-82) − 1×(-83) − 1×(-87) = -19 ± 4 kcal/mol

Rb2O + BeS -> Rb2S + BeO
Formation energies (kcal/mol): Rb2O -77; BeS -62; Rb2S -84; BeO -146.
ΔE = 1×(-84) + 1×(-146) − 1×(-77) − 1×(-62) = -91 ± 3 kcal/mol

3 SrS + 2 NdCl3 -> 3 SrCl2 + Nd2S3
Formation energies (kcal/mol): SrS -114.6; NdCl3 -248.0; SrCl2 -200.2; Nd2S3 -279.2.
ΔE = 3×(-200.2) + 1×(-279.2) − 3×(-114.6) − 2×(-248.0) ≈ -40 ± 7 kcal/mol

6 RbF + Y2Te3 -> 3 Rb2Te + 2 YF3
Formation energies (kcal/mol): RbF -133.26; Y2Te3 -194.02; Rb2Te -81.15; YF3 -414.50.
ΔE = 3×(-81.15) + 2×(-414.50) − 6×(-133.26) − 1×(-194.02) ≈ -79 ± 12 kcal/mol

AlN + LuF3 -> AlF3 + LuN
Formation energies (kcal/mol): AlN -75; LuF3 -402; AlF3 -362; LuN -92.
ΔE = 1×(-362) + 1×(-92) − 1×(-75) − 1×(-402) = 23 ± 5 kcal/mol

* * *

Lowest-energy products of mixtures of solids, 0 K

Cs2S + Be: no products of lower energy found
2 BaSe + 2 GeSe ⟶ Ge + Ba2GeSe4   -0.71 ± 0.3 eV
TmI3 + RhI3: no products of lower energy found
LaI3 + Mg: no products of lower energy found
3 Tb2O3 + Ta2O5 ⟶ 2 Tb3TaO7   -2.47 ± 0.4 eV
BiF3 + ZrF4: no products of lower energy found

* * *

Reaction energies between solids at 0 K

3 Cs2S + Gd2Te3 → 3 Cs2Te + Gd2S3
Formation energies (eV): Cs2S -3.743; Gd2Te3 -8.194; Cs2Te -3.675; Gd2S3 -11.974.
ΔE = 3×(-3.675) + 1×(-11.974) − 3×(-3.743) − 1×(-8.194) ≈ -3.58 ± 0.4 eV

Al2S3 + Y2Te3 → Al2Te3 + Y2S3
Formation energies (eV): Al2S3 -6.615; Y2Te3 -8.413; Al2Te3 -2.827; Y2S3 -12.183.
ΔE = 1×(-2.827) + 1×(-12.183) − 1×(-6.615) − 1×(-8.413) ≈ 0.02 ± 0.3 eV